Crystal structure (calculated, from a machine-learned potential, ±0.03 eV per atom)

### WS2
Space group P-6m2 (No. 187), 3 atoms in the conventional cell
Cell: a = 3.150 Å, c = 13.601 Å
W ×1 at 0.0000 0.0000 0.5000
S ×2 at 0.6667 0.3333 0.3846
Volume 116.9 Å³ per formula unit, formation energy -2.48 eV per formula unit